Crystal structures (computed, ±0.7 kcal/mol per atom)

### ErRe3O12
Space group Cc (No. 9), 64 atoms in the conventional cell
Cell: a = 16.343 Å, b = 9.483 Å, c = 9.444 Å, β = 124.92 °
Er ×4 at 0.7935 0.2502 0.9565; neighbours 6 O at 2.22 Å
Re ×4 at 0.4336 0.4645 0.8655; neighbours 4 O at 1.69–1.77 Å
Re ×4 at 0.2675 0.8673 0.5312; neighbours 4 O at 1.69–1.77 Å
Re ×4 at 0.0518 0.4161 0.1013; neighbours 4 O at 1.70–1.77 Å
O ×4 at 0.1997 0.2431 0.8602; neighbours 1 Re at 1.70 Å
O ×4 at 0.0487 0.4098 0.5569; neighbours 1 Re at 1.70 Å
O ×4 at 0.0401 0.1000 0.5424; neighbours 1 Re at 1.69 Å
O ×4 at 0.5675 0.1732 0.4619; neighbours 1 Re at 1.70 Å
O ×4 at 0.3676 0.5663 0.9250; neighbours 1 Re at 1.76 Å, 1 Er at 2.24 Å
O ×4 at 0.2558 0.8200 0.6993; neighbours 1 Re at 1.76 Å, 1 Er at 2.24 Å
O ×4 at 0.3577 0.3269 0.7232; neighbours 1 Re at 1.77 Å, 1 Er at 2.23 Å
O ×4 at 0.4664 0.4295 0.2609; neighbours 1 Re at 1.70 Å
O ×4 at 0.3886 0.1501 0.1027; neighbours 1 Re at 1.69 Å
O ×4 at 0.2316 0.0452 0.4693; neighbours 1 Re at 1.77 Å, 1 Er at 2.22 Å
O ×4 at 0.1537 0.3762 0.3149; neighbours 1 Re at 1.77 Å, 1 Er at 2.22 Å
O ×4 at 0.9383 0.3627 0.0665; neighbours 1 Re at 1.76 Å, 1 Er at 2.24 Å
Volume 300.0 Å³ per formula unit, formation energy -710 kcal/mol

### Er5Re2O12
Space group C2/m (No. 12), 38 atoms in the conventional cell
Cell: a = 12.278 Å, b = 5.594 Å, c = 7.413 Å, β = 107.83 °
Er ×4 at 0.1962 0.5000 0.3580; neighbours 7 O at 2.25–2.38 Å
Er ×4 at 0.1867 0.5000 0.8275; neighbours 7 O at 2.23–2.43 Å
Er ×2 at 0.5000 0.5000 0.5000; neighbours 6 O at 2.17–2.28 Å
Re ×4 at 0.0000 0.7848 0.0000; neighbours 6 O at 1.95–2.07 Å, 1 Re at 2.41 Å
O ×4 at 0.0016 0.0000 0.7937; neighbours 2 Re at 1.95 Å, 1 Er at 2.17 Å
O ×8 at 0.3336 0.2451 0.9144; neighbours 1 Re at 1.96 Å, 3 Er at 2.23–2.43 Å
O ×4 at 0.4991 0.0000 0.8212; neighbours 2 Re at 2.07 Å, 2 Er at 2.29–2.36 Å
O ×8 at 0.1535 0.2519 0.5731; neighbours 4 Er at 2.25–2.29 Å
Volume 242.3 Å³ per formula unit, formation energy -1401 kcal/mol

### ErRhO3
Space group Pnma (No. 62), 20 atoms in the conventional cell
Cell: a = 5.711 Å, b = 7.518 Å, c = 5.180 Å
Er ×4 at 0.9151 0.7500 0.0305; neighbours 8 O at 2.20–2.65 Å
Rh ×4 at 0.5000 0.5000 0.0000; neighbours 6 O at 2.03–2.05 Å
O ×8 at 0.6895 0.5624 0.3240; neighbours 2 Rh at 2.05 Å, 3 Er at 2.24–2.65 Å
O ×4 at 0.0531 0.7500 0.6349; neighbours 2 Rh at 2.03 Å, 2 Er at 2.20–2.24 Å
Volume 55.6 Å³ per formula unit, formation energy -285 kcal/mol

### Sr3ErRhO6
Space group R-3c (No. 167), 66 atoms in the conventional cell
Cell: a = 9.708 Å, c = 11.264 Å
Sr ×18 at 0.0366 0.7033 0.5833; neighbours 8 O at 2.51–2.71 Å
Er ×6 at 0.0000 0.0000 0.7500; neighbours 6 O at 2.25 Å
Rh ×6 at 0.0000 0.0000 0.5000; neighbours 6 O at 2.07 Å
O ×36 at 0.1787 0.0225 0.6131; neighbours 1 Rh at 2.07 Å, 1 Er at 2.25 Å, 4 Sr at 2.51–2.71 Å
Volume 153.2 Å³ per formula unit, formation energy -735 kcal/mol
Same arrangement of atoms: Sr3SmRhO6, Ca3CoScO6, Ca3ZnMnO6, Ba3MnUSe6